Relaxed crystal structures (computed, ±0.05 eV per atom)

Ce2Co5B2
Space group P6_3/mmc (No. 194), 36 atoms in the conventional cell
Cell: a = 5.090 Å, c = 19.946 Å
Ce ×4 at 0.3333 0.6667 0.3275; neighbours 12 Co at 2.87–2.98 Å, 6 B at 2.94 Å, 11 Ce at 3.04–5.09 Å
Ce ×4 at 0.3333 0.6667 0.4801; neighbours 12 Co at 2.92–3.07 Å, 13 Ce at 3.04–5.09 Å
Co ×12 at 0.3264 0.1632 0.3943; neighbours 2 B at 2.03 Å, 6 Co at 2.49–2.88 Å, 5 Ce at 2.87–3.07 Å
Co ×6 at 0.1674 0.8326 0.7500; neighbours 4 B at 2.07–2.09 Å, 6 Co at 2.53–2.88 Å, 4 Ce at 2.98 Å
Co ×2 at 0.0000 0.0000 0.5000; neighbours 6 Co at 2.55 Å, 6 Ce at 2.97 Å
B ×4 at 0.6667 0.3333 0.3251; neighbours 6 Co at 2.04–2.09 Å, 3 Ce at 2.94 Å
B ×4 at 0.0000 0.0000 0.3229; neighbours 6 Co at 2.03–2.07 Å, 3 Ce at 2.94 Å
Volume 111.9 Å³ per formula unit, formation energy -3.69 eV per formula unit

---

NaMgGa3S6O24
Space group P3 (No. 143), 105 atoms in the conventional cell
Cell: a = 8.108 Å, c = 22.009 Å
Na ×1 at 0.0000 0.0000 0.0000; neighbours 6 O at 2.41–2.49 Å
Na ×1 at 0.6667 0.3333 0.8349; neighbours 6 O at 2.53–2.74 Å
Na ×1 at 0.6667 0.3333 0.3320; neighbours 6 O at 2.44–2.47 Å
Mg ×1 at 0.0000 0.0000 0.3546; neighbours 6 O at 2.03–2.05 Å
Mg ×1 at 0.0000 0.0000 0.8553; neighbours 6 O at 2.00–2.04 Å
Mg ×1 at 0.6667 0.3333 0.9811; neighbours 6 O at 2.02–2.06 Å
Ga ×1 at 0.0000 0.0000 0.6536; neighbours 6 O at 1.95 Å
Ga ×1 at 0.0000 0.0000 0.1485; neighbours 6 O at 1.92–1.97 Å
Ga ×1 at 0.6667 0.3333 0.6769; neighbours 6 O at 1.93 Å
Ga ×1 at 0.6667 0.3333 0.1858; neighbours 6 O at 1.92–1.98 Å
Ga ×1 at 0.6667 0.3333 0.4789; neighbours 6 O at 1.94–1.97 Å
Ga ×1 at 0.3333 0.6667 0.0193; neighbours 6 O at 1.94 Å
Ga ×1 at 0.3333 0.6667 0.5221; neighbours 6 O at 1.92–1.95 Å
Ga ×1 at 0.3333 0.6667 0.3158; neighbours 6 O at 1.94 Å
Ga ×1 at 0.3333 0.6667 0.8112; neighbours 6 O at 1.94–1.96 Å
S ×3 at 0.2941 0.0035 0.2514; neighbours 4 O at 1.45–1.48 Å
S ×3 at 0.2961 0.2931 0.7495; neighbours 4 O at 1.44–1.48 Å
S ×3 at 0.9568 0.3296 0.5825; neighbours 4 O at 1.46 Å
S ×3 at 0.9575 0.6287 0.0831; neighbours 4 O at 1.45–1.48 Å
S ×3 at 0.6239 0.6706 0.9174; neighbours 4 O at 1.45–1.48 Å
S ×3 at 0.6135 0.9570 0.4164; neighbours 4 O at 1.44–1.48 Å
O ×3 at 0.2324 0.0805 0.2999; neighbours 1 S at 1.45 Å, 1 Mg at 2.05 Å
O ×3 at 0.2205 0.1903 0.8055; neighbours 1 S at 1.44 Å, 1 Mg at 2.00 Å
O ×3 at 0.7704 0.9204 0.7015; neighbours 1 S at 1.47 Å, 1 Ga at 1.95 Å
O ×3 at 0.7941 0.7999 0.1935; neighbours 1 S at 1.47 Å, 1 Ga at 1.92 Å
O ×3 at 0.8947 0.4185 0.6287; neighbours 1 S at 1.47 Å, 1 Ga at 1.93 Å
O ×3 at 0.8697 0.5356 0.1408; neighbours 1 S at 1.47 Å, 1 Ga at 1.92 Å
O ×3 at 0.4348 0.2561 0.0337; neighbours 1 S at 1.45 Å, 1 Mg at 2.02 Å
O ×3 at 0.4505 0.1478 0.5256; neighbours 1 S at 1.47 Å, 1 Ga at 1.94 Å
O ×3 at 0.5549 0.7343 0.9694; neighbours 1 S at 1.48 Å, 1 Ga at 1.94 Å
O ×3 at 0.5187 0.8765 0.4743; neighbours 1 S at 1.46 Å, 1 Ga at 1.92 Å
O ×3 at 0.1067 0.5801 0.3663; neighbours 1 S at 1.48 Å, 1 Ga at 1.95 Å
O ×3 at 0.1487 0.4568 0.8601; neighbours 1 S at 1.47 Å, 1 Ga at 1.94 Å
O ×3 at 0.0876 0.8494 0.4054; neighbours 1 S at 1.44 Å, 1 Mg at 2.03 Å
O ×3 at 0.9658 0.1708 0.9159; neighbours 1 S at 1.45 Å, 1 Mg at 2.04 Å, 1 Na at 2.41 Å
O ×3 at 0.9187 0.1414 0.6018; neighbours 1 S at 1.46 Å, 1 Ga at 1.95 Å
O ×3 at 0.0368 0.8363 0.0903; neighbours 1 S at 1.48 Å, 1 Ga at 1.97 Å, 1 Na at 2.49 Å
O ×3 at 0.7409 0.1935 0.7317; neighbours 1 S at 1.48 Å, 1 Ga at 1.95 Å, 1 Na at 2.74 Å
O ×3 at 0.6282 0.4978 0.2435; neighbours 1 S at 1.48 Å, 1 Ga at 1.98 Å, 1 Na at 2.47 Å
O ×3 at 0.5752 0.4717 0.9232; neighbours 1 S at 1.46 Å, 1 Mg at 2.06 Å, 1 Na at 2.53 Å
O ×3 at 0.6934 0.1657 0.4201; neighbours 1 S at 1.48 Å, 1 Ga at 1.97 Å, 1 Na at 2.44 Å
O ×3 at 0.4088 0.5226 0.0717; neighbours 1 S at 1.47 Å, 1 Ga at 1.94 Å
O ×3 at 0.2934 0.8387 0.5736; neighbours 1 S at 1.46 Å, 1 Ga at 1.95 Å
O ×3 at 0.2550 0.8097 0.2643; neighbours 1 S at 1.47 Å, 1 Ga at 1.94 Å
O ×3 at 0.3753 0.4988 0.7576; neighbours 1 S at 1.47 Å, 1 Ga at 1.96 Å
Volume 417.7 Å³ per formula unit, formation energy -65.73 eV per formula unit
Same arrangement of atoms: NaZnIn3S6O24, NaMgAl3S6O24, NaZnSc3S6O24

---

KMg14Mo
Space group P-6m2 (No. 187), 16 atoms in the conventional cell
Cell: a = 6.441 Å, c = 10.312 Å
K ×1 at 0.0000 0.0000 0.0000; neighbours 12 Mg at 3.22–3.37 Å
Mg ×3 at 0.0116 0.5058 0.0000; neighbours 10 Mg at 3.11–3.38 Å, 2 K at 3.22 Å
Mg ×3 at 0.9917 0.4958 0.5000; neighbours 10 Mg at 3.00–3.30 Å, 2 Mo at 3.22 Å
Mg ×6 at 0.1633 0.8367 0.2744; neighbours 1 Mo at 2.96 Å, 10 Mg at 3.00–3.38 Å, 1 K at 3.37 Å
Mg ×2 at 0.6667 0.3333 0.2382; neighbours 12 Mg at 3.12–3.25 Å
Mo ×1 at 0.0000 0.0000 0.5000; neighbours 12 Mg at 2.96–3.22 Å
Volume 370.5 Å³ per formula unit, formation energy 3.50 eV per formula unit
Same arrangement of atoms: Mg14LaTi, Mg14HfNb, Mg14LaMn, NaMg14Zn

---

ZrGe
Space group Pnma (No. 62), 8 atoms in the conventional cell
Cell: a = 7.071 Å, b = 3.880 Å, c = 5.378 Å
Zr ×4 at 0.6771 0.2500 0.1306; neighbours 7 Ge at 2.73–3.03 Å, 10 Zr at 3.47–3.88 Å
Ge ×4 at 0.5478 0.2500 0.6525; neighbours 2 Ge at 2.63 Å, 7 Zr at 2.73–3.03 Å
Volume 36.9 Å³ per formula unit, formation energy -1.80 eV per formula unit

* * *

Relaxed crystal structures (±0.07 eV per atom)

### GaSb
Space group P1 (No. 1), 100 atoms in the conventional cell
Cell: a = 13.735 Å, b = 13.869 Å, c = 14.108 Å, α = 90.87 °, β = 90.31 °, γ = 98.35 °
Ga: neighbours 0 to 5 Ga at 2.42–2.93 Å, 0 to 4 Sb at 2.58–3.23 Å
Sb: neighbours 0 to 5 Ga at 2.58–3.23 Å, 0 to 3 Sb at 2.78–3.28 Å
Volume 53.2 Å³ per formula unit, formation energy 0.11 eV per formula unit

### Li4CoMn3O8
Space group C2/m (No. 12), 32 atoms in the conventional cell
Cell: a = 10.458 Å, b = 5.599 Å, c = 5.225 Å, β = 114.00 °
Li ×4 at 0.5000 0.2530 0.0000; neighbours 6 O at 2.07–2.17 Å
Li ×4 at 0.7453 0.0000 0.0175; neighbours 5 O at 2.04–2.08 Å
Mn ×4 at 0.7500 0.2500 0.5000; neighbours 6 O at 1.91–2.22 Å, 2 Mn at 2.80 Å
Mn ×2 at 0.0000 0.5000 0.5000; neighbours 6 O at 1.92–2.23 Å
Co ×2 at 0.0000 0.0000 0.5000; neighbours 6 O at 1.93–1.96 Å
O ×8 at 0.8854 0.7486 0.2647; neighbours 2 Mn at 1.92–2.22 Å, 1 Co at 1.93 Å, 3 Li at 2.06–2.17 Å
O ×4 at 0.6382 0.0000 0.2676; neighbours 3 Mn at 1.91–2.23 Å, 3 Li at 2.04–2.10 Å
O ×4 at 0.6199 0.5000 0.2934; neighbours 2 Mn at 1.94 Å, 1 Co at 1.96 Å, 2 Li at 2.07 Å
Volume 139.8 Å³ per formula unit, formation energy −33.07 eV per formula unit

### NiAlO3
Space group Pm (No. 6), 5 atoms in the conventional cell
Cell: a = 4.718 Å, b = 2.882 Å, c = 4.770 Å, β = 114.43 °
Al ×1 at 0.9493 0.0000 0.0355; neighbours 4 O at 1.72–1.80 Å
Ni ×1 at 0.3301 0.5000 0.7038; neighbours 5 O at 1.87–2.00 Å
O ×1 at 0.5442 0.0000 0.9622; neighbours 1 Al at 1.80 Å, 2 Ni at 1.89 Å
O ×1 at 0.0011 0.5000 0.8644; neighbours 2 Al at 1.72 Å, 1 Ni at 2.00 Å
O ×1 at 0.1753 0.0000 0.4341; neighbours 1 Al at 1.75 Å, 2 Ni at 1.87 Å
Volume 59.0 Å³ per formula unit, formation energy −10.32 eV per formula unit

### TbCuTe2
Space group P-3m1 (No. 164), 4 atoms in the conventional cell
Cell: a = 4.201 Å, c = 6.712 Å
Tb ×1 at 0.0000 0.0000 0.0000; neighbours 6 Te at 3.05 Å, 2 Cu at 3.36 Å, 6 Tb at 4.20 Å
Cu ×1 at 0.0000 0.0000 0.5000; neighbours 6 Te at 2.85 Å, 2 Tb at 3.36 Å
Te ×2 at 0.3333 0.6667 0.2762; neighbours 3 Cu at 2.85 Å, 3 Tb at 3.05 Å
Volume 102.6 Å³ per formula unit, formation energy −4.10 eV per formula unit
Same arrangement of atoms: LuCuTe2, TiCrAs2

### RbUH2SeO7F
Space group Pnma (No. 62), 104 atoms in the conventional cell
Cell: a = 8.448 Å, b = 13.377 Å, c = 13.453 Å
Rb ×4 at 0.2036 0.7500 0.3164; neighbours 9 O at 2.90–3.28 Å, 2 F at 3.59 Å
Rb ×4 at 0.1067 0.2500 0.1160; neighbours 10 O at 2.91–3.50 Å
U ×8 at 0.8953 0.0109 0.3024; neighbours 5 O at 1.78–2.39 Å, 2 F at 2.28–2.30 Å
H ×8 at 0.0106 0.8072 0.5300; neighbours 1 O at 0.97 Å
H ×8 at 0.0719 0.6928 0.0906; neighbours 1 O at 0.97 Å
Se ×8 at 0.7665 0.0231 0.0493; neighbours 4 O at 1.61–1.65 Å
O ×8 at 0.8725 0.1368 0.2624; neighbours 1 U at 1.78 Å, 2 Rb at 3.16 Å
O ×8 at 0.9138 0.8836 0.3400; neighbours 1 U at 1.78 Å, 2 Rb at 3.05–3.28 Å
O ×8 at 0.0966 0.0703 0.4120; neighbours 1 Se at 1.65 Å, 1 U at 2.39 Å
O ×8 at 0.7706 0.0515 0.4550; neighbours 1 Se at 1.64 Å, 1 U at 2.37 Å, 1 Rb at 3.14 Å
O ×8 at 0.8338 0.9513 0.1391; neighbours 1 Se at 1.64 Å, 1 U at 2.39 Å, 1 Rb at 2.97 Å
O ×8 at 0.8882 0.1109 0.0212; neighbours 1 Se at 1.61 Å, 1 Rb at 2.91 Å
O ×4 at 0.0772 0.7500 0.5170; neighbours 2 H at 0.97 Å, 2 Rb at 2.90–2.98 Å
O ×4 at 0.0352 0.7500 0.1284; neighbours 2 H at 0.97 Å, 3 Rb at 2.90–3.50 Å
F ×8 at 0.1258 0.9944 0.2166; neighbours 2 U at 2.28–2.30 Å, 1 Rb at 3.59 Å
Volume 190.0 Å³ per formula unit, formation energy −26.35 eV per formula unit

### Ba3DyIrRuO9
Space group P6_3mc (No. 186), 30 atoms in the conventional cell
Cell: a = 5.860 Å, c = 14.485 Å
Ba ×2 at 0.0000 0.0000 0.2497; neighbours 12 O at 2.93–2.96 Å
Ba ×2 at 0.3333 0.6667 0.9077; neighbours 12 O at 2.89–3.04 Å
Ba ×2 at 0.6667 0.3333 0.0957; neighbours 12 O at 2.88–3.12 Å
Dy ×2 at 0.0000 0.0000 0.0009; neighbours 6 O at 2.17–2.22 Å
Ir ×2 at 0.3333 0.6667 0.1648; neighbours 6 O at 1.96–2.03 Å, 1 Ru at 2.48 Å
Ru ×2 at 0.6667 0.3333 0.8363; neighbours 6 O at 1.92–2.01 Å, 1 Ir at 2.48 Å
O ×6 at 0.0191 0.5096 0.2515; neighbours 1 Ru at 2.01 Å, 1 Ir at 2.03 Å, 4 Ba at 2.88–2.93 Å
O ×6 at 0.6472 0.8236 0.4106; neighbours 1 Ru at 1.92 Å, 1 Dy at 2.22 Å, 4 Ba at 2.93–3.12 Å
O ×6 at 0.3517 0.1759 0.5863; neighbours 1 Ir at 1.96 Å, 1 Dy at 2.17 Å, 4 Ba at 2.93–3.04 Å
Volume 215.4 Å³ per formula unit, formation energy −36.54 eV per formula unit
Same arrangement of atoms: Ba3PrIrRuO9, Ba3InIrRuO9, Ba3TmIrRuO9, Ba3LuIrRuO9

### PrNiAl2
Space group Cmcm (No. 63), 16 atoms in the conventional cell
Cell: a = 4.068 Å, b = 10.717 Å, c = 6.918 Å
Pr ×4 at 0.5000 0.4450 0.2500; neighbours 5 Ni at 2.93–3.88 Å, 10 Al at 3.17–3.41 Å, 4 Pr at 3.65–4.07 Å
Al ×8 at 0.5000 0.1672 0.0565; neighbours 3 Ni at 2.45–2.50 Å, 3 Al at 2.68–2.81 Å, 5 Pr at 3.17–3.41 Å
Ni ×4 at 0.0000 0.2182 0.2500; neighbours 6 Al at 2.45–2.50 Å, 5 Pr at 2.93–3.88 Å
Volume 75.4 Å³ per formula unit, formation energy −2.46 eV per formula unit

### In3SbTe4
Space group I422 (No. 97), 16 atoms in the conventional cell
Cell: a = 8.090 Å, c = 7.189 Å
In ×2 at 0.5000 0.5000 0.0000; neighbours 8 Te at 3.44 Å
In ×4 at 0.5000 0.0000 0.5000; neighbours 4 Te at 2.85 Å
Sb ×2 at 0.5000 0.5000 0.5000
Te ×8 at 0.6928 0.1928 0.7500; neighbours 4 In at 2.85–3.44 Å
Volume 235.2 Å³ per formula unit, formation energy −1.28 eV per formula unit